# Crystal structures (calculated, ±1.2 kcal/mol per atom)

### CsK2HoP2O8
Space group P-3m1 (No. 164), 14 atoms in the conventional cell
Cell: a = 5.641 Å, c = 7.871 Å
Cs ×1 at 0.0000 0.0000 0.0000; neighbours 12 O at 3.20–3.31 Å
K ×2 at 0.3333 0.6667 0.7416; neighbours 10 O at 2.62–3.51 Å
Ho ×1 at 0.0000 0.0000 0.5000; neighbours 6 O at 2.23 Å
P ×2 at 0.6667 0.3333 0.7347; neighbours 4 O at 1.51–1.55 Å
O ×6 at 0.8148 0.1852 0.6647; neighbours 1 P at 1.55 Å, 1 Ho at 2.23 Å, 3 K at 2.89–3.51 Å, 1 Cs at 3.20 Å
O ×2 at 0.3333 0.6667 0.0741; neighbours 1 P at 1.51 Å, 1 K at 2.62 Å, 3 Cs at 3.31 Å
Volume 216.9 Å³ per formula unit, formation energy -945 kcal/mol

### Er2PtGe6
Space group Amm2 (No. 38), 18 atoms in the conventional cell
Cell: a = 4.045 Å, b = 3.990 Å, c = 21.561 Å
Er ×2 at 0.0000 0.5000 0.7217; neighbours 10 Ge at 2.95–3.09 Å, 6 Er at 3.99–4.05 Å
Er ×2 at 0.0000 0.0000 0.8841; neighbours 10 Ge at 3.07–3.38 Å, 4 Pt at 3.09 Å, 6 Er at 3.99–4.05 Å
Ge ×2 at 0.0000 0.0000 0.5067; neighbours 5 Ge at 2.46–2.84 Å, 2 Pt at 2.47 Å, 2 Er at 3.31 Å
Ge ×2 at 0.0000 0.0000 0.6210; neighbours 5 Ge at 2.46–2.84 Å, 2 Er at 2.95 Å
Ge ×2 at 0.5000 0.5000 0.5079; neighbours 2 Pt at 2.46 Å, 5 Ge at 2.47–2.84 Å, 2 Er at 3.35 Å
Ge ×2 at 0.5000 0.5000 0.6224; neighbours 5 Ge at 2.47–2.84 Å, 2 Er at 2.95 Å
Ge ×2 at 0.5000 0.5000 0.8297; neighbours 1 Pt at 2.40 Å, 2 Ge at 2.52 Å, 6 Er at 3.07 Å
Ge ×2 at 0.5000 0.0000 0.7584; neighbours 2 Ge at 2.52 Å, 6 Er at 2.95–3.38 Å
Pt ×2 at 0.5000 0.5000 0.9409; neighbours 5 Ge at 2.40–2.47 Å, 4 Er at 3.09 Å
Volume 174.0 Å³ per formula unit, formation energy -119 kcal/mol

### Rb2NiF6
Space group Fm-3m (No. 225), 36 atoms in the conventional cell
Cell: a = 8.330 Å
Rb ×8 at 0.2500 0.7500 0.7500; neighbours 12 F at 2.96 Å
Ni ×4 at 0.5000 0.0000 0.0000; neighbours 6 F at 1.78 Å
F ×24 at 0.0000 0.7868 0.5000; neighbours 1 Ni at 1.78 Å, 4 Rb at 2.96 Å
Volume 144.5 Å³ per formula unit, formation energy -486 kcal/mol